## Relaxed crystal structures (computed, ±0.05 eV per atom)

Sr2Si
Space group Pnma (No. 62), 12 atoms in the conventional cell
Cell: a = 8.071 Å, b = 5.106 Å, c = 9.519 Å
Sr ×4 at 0.9812 0.2500 0.8251; neighbours 5 Si at 3.25–3.79 Å, 10 Sr at 3.74–4.28 Å
Sr ×4 at 0.6516 0.7500 0.9224; neighbours 4 Si at 3.15–3.22 Å, 8 Sr at 3.74–3.98 Å
Si ×4 at 0.2536 0.7500 0.8975; neighbours 9 Sr at 3.15–3.79 Å
Volume 98.1 Å³ per formula unit, formation energy -1.26 eV per formula unit

Sr5Si3
Space group I4/mcm (No. 140), 32 atoms in the conventional cell
Cell: a = 8.032 Å, c = 15.679 Å
Sr ×16 at 0.8207 0.6793 0.3591; neighbours 5 Si at 3.25–3.41 Å, 11 Sr at 3.69–4.47 Å
Sr ×4 at 0.0000 0.0000 0.5000; neighbours 4 Si at 3.26 Å, 8 Sr at 3.69 Å
Si ×8 at 0.1087 0.6087 0.5000; neighbours 1 Si at 2.47 Å, 8 Sr at 3.25–3.27 Å
Si ×4 at 0.5000 0.5000 0.2500; neighbours 8 Sr at 3.41 Å
Volume 252.9 Å³ per formula unit, formation energy -3.51 eV per formula unit

SrZnSi
Space group P-6m2 (No. 187), 3 atoms in the conventional cell
Cell: a = 4.245 Å, c = 4.592 Å
Sr ×1 at 0.3333 0.6667 0.5000; neighbours 6 Zn at 3.36 Å, 6 Si at 3.36 Å, 8 Sr at 4.25–4.59 Å
Zn ×1 at 0.0000 0.0000 0.0000; neighbours 3 Si at 2.45 Å, 6 Sr at 3.36 Å
Si ×1 at 0.6667 0.3333 0.0000; neighbours 3 Zn at 2.45 Å, 6 Sr at 3.36 Å
Volume 71.7 Å³ per formula unit, formation energy -1.28 eV per formula unit

Sr4Zn3Si5
Space group P-6m2 (No. 187), 12 atoms in the conventional cell
Cell: a = 4.244 Å, c = 18.040 Å
Sr ×2 at 0.6667 0.3333 0.6266; neighbours 3 Zn at 3.30 Å, 9 Si at 3.33–3.35 Å, 8 Sr at 4.24–4.57 Å
Sr ×2 at 0.6667 0.3333 0.1247; neighbours 6 Si at 3.31 Å, 6 Zn at 3.33–3.34 Å, 8 Sr at 4.24–4.50 Å
Zn ×1 at 0.0000 0.0000 0.0000; neighbours 3 Si at 2.45 Å, 6 Sr at 3.33 Å
Zn ×2 at 0.3333 0.6667 0.7494; neighbours 3 Si at 2.45 Å, 6 Sr at 3.30–3.34 Å
Si ×2 at 0.0000 0.0000 0.7519; neighbours 3 Zn at 2.45 Å, 6 Sr at 3.31–3.33 Å
Si ×1 at 0.3333 0.6667 0.5000; neighbours 3 Si at 2.45 Å, 6 Sr at 3.35 Å
Si ×1 at 0.3333 0.6667 0.0000; neighbours 3 Zn at 2.45 Å, 6 Sr at 3.33 Å
Si ×1 at 0.0000 0.0000 0.5000; neighbours 3 Si at 2.45 Å, 6 Sr at 3.35 Å
Volume 281.3 Å³ per formula unit, formation energy -5.04 eV per formula unit